Mixtures of solids and their lowest-energy products at 0 K (computed)

CsI + NiI2: no products of lower energy found
BeTe + CrTe3: no products of lower energy found